Crystal structure (calculated, ±0.05 eV per atom)

BaFeRuAs2
Space group I-4m2 (No. 119), 10 atoms in the conventional cell
Cell: a = 4.014 Å, c = 12.653 Å
Ba ×2 at 0.0000 0.0000 0.0000
Fe ×2 at 0.5000 0.0000 0.7500
As ×4 at 0.0000 0.0000 0.6458
Ru ×2 at 0.0000 0.5000 0.7500
Volume 101.9 Å³ per formula unit, formation energy -3.30 eV per formula unit

Crystal structures (±3 kJ/mol per atom)

LiMnSiO4
Space group Imma (No. 74), 28 atoms in the conventional cell
Cell: a = 5.357 Å, b = 5.651 Å, c = 8.541 Å
Li ×4 at 0.0000 0.2500 0.8829
Mn ×4 at 0.5000 0.0000 0.0000
Si ×4 at 0.2500 0.7500 0.7500
O ×8 at 0.5000 0.9597 0.7479
O ×8 at 0.7637 0.7500 0.5364
Volume 64.6 Å³ per formula unit, formation energy -1728 kJ/mol

Ba2CeSnO6
Space group Pn-3 (No. 201), 40 atoms in the conventional cell, origin choice 2
Cell: a = 8.510 Å
Ba ×2 at 0.2500 0.2500 0.2500
Ba ×6 at 0.7500 0.7500 0.2500
Ce ×4 at 0.5000 0.5000 0.5000
Sn ×4 at 0.0000 0.0000 0.0000
O ×24 at 0.9903 0.0101 0.2412
Volume 154.1 Å³ per formula unit, formation energy -2969 kJ/mol
Same arrangement of atoms: Ba2EuNbO6, Ba2CeZrO6, Ba2PrZrO6, Ba2GdWO6

Li3Fe2Ti2O8
Space group P-1 (No. 2), 15 atoms in the conventional cell
Cell: a = 5.860 Å, b = 5.892 Å, c = 5.895 Å, α = 60.39 °, β = 60.36 °, γ = 89.97 °
Li ×1 at 0.5000 0.5000 0.5000
Li ×1 at 0.5000 0.0000 0.5000
Li ×1 at 0.5000 0.5000 0.0000
Ti ×1 at 0.5000 0.0000 0.0000
Ti ×1 at 0.0000 0.0000 0.0000
Fe ×1 at 0.0000 0.5000 0.5000
Fe ×1 at 0.0000 0.0000 0.5000
O ×2 at 0.7422 0.2268 0.5420
O ×2 at 0.2487 0.2216 0.0080
O ×2 at 0.2270 0.2253 0.5330
O ×2 at 0.2547 0.7807 0.9973
Volume 145.6 Å³ per formula unit, formation energy -3577 kJ/mol

Li3CuS2
Space group Ibam (No. 72), 24 atoms in the conventional cell
Cell: a = 5.678 Å, b = 11.205 Å, c = 5.983 Å
Li ×8 at 0.0000 0.2638 0.7500
Li ×4 at 0.5000 0.5000 0.7500
Cu ×4 at 0.0000 0.5000 0.5000
S ×8 at 0.7740 0.1342 0.5000
Volume 95.2 Å³ per formula unit, formation energy -710 kJ/mol

Ca2MoO5
Space group Ima2 (No. 46), 32 atoms in the conventional cell
Cell: a = 16.192 Å, b = 4.963 Å, c = 5.738 Å
Ca ×8 at 0.1561 0.9219 0.9504
Mo ×4 at 0.5000 0.5000 0.9578
O ×4 at 0.2500 0.7193 0.7110
O ×8 at 0.0938 0.1560 0.5580
O ×8 at 0.4527 0.7762 0.2476
Volume 115.3 Å³ per formula unit, formation energy -1981 kJ/mol

CaNbO2
Space group C2 (No. 5), 32 atoms in the conventional cell
Cell: a = 8.732 Å, b = 8.733 Å, c = 6.927 Å, β = 125.64 °
Ca ×4 at 0.0132 0.3686 0.7575
Ca ×4 at 0.2514 0.6338 0.7146
Nb ×4 at 0.0288 0.8741 0.8091
Nb ×4 at 0.8162 0.6447 0.8472
O ×4 at 0.0684 0.1126 0.8504
O ×4 at 0.7838 0.3946 0.8383
O ×4 at 0.9996 0.6278 0.2684
O ×4 at 0.7716 0.3433 0.3670
Volume 53.7 Å³ per formula unit, formation energy -919 kJ/mol